## Crystal structures (calculated, from a machine-learned potential, ±0.03 eV/atom)

### NaY2Ga2PS5O24
Space group P1 (No. 1), 105 atoms in the conventional cell
Cell: a = 8.131 Å, b = 8.159 Å, c = 23.436 Å, α = 90.37 °, β = 90.22 °, γ = 118.82 °
Na: neighbours 6 to 8 O at 2.25–3.04 Å
Y: neighbours 6 to 7 O at 2.13–2.50 Å
Ga: neighbours 6 O at 1.83–2.06 Å
P: neighbours 4 O at 1.51–1.57 Å
S: neighbours 4 O at 1.45–1.49 Å
O: neighbours 0 to 1 S at 1.45–1.49 Å, 0 to 1 Ga at 1.83–2.06 Å, 0 to 2 Na at 2.25–3.04 Å, 0 to 1 P at 1.51–1.57 Å, 0 to 2 Y at 2.13–2.50 Å
Volume 454.1 Å³ per formula unit, formation energy -2.217 eV/atom

### NaYGaPS2O12
Space group P1 (No. 1), 108 atoms in the conventional cell
Cell: a = 8.397 Å, b = 8.410 Å, c = 22.855 Å, α = 89.06 °, β = 89.64 °, γ = 60.38 °
Na: neighbours 5 to 7 O at 2.26–3.05 Å
Y: neighbours 6 to 8 O at 2.10–3.15 Å
Ga: neighbours 6 O at 1.84–2.11 Å
P: neighbours 4 O at 1.51–1.56 Å
S: neighbours 4 O at 1.45–1.49 Å
O: neighbours 0 to 1 P at 1.51–1.56 Å, 0 to 1 Ga at 1.84–2.11 Å, 0 to 1 S at 1.45–1.49 Å, 0 to 1 Na at 2.26–3.05 Å, 0 to 2 Y at 2.10–3.15 Å
Volume 233.8 Å³ per formula unit, formation energy -2.348 eV/atom

### Na7Zn2Ga2P5SO24
Space group P1 (No. 1), 123 atoms in the conventional cell
Cell: a = 8.758 Å, b = 8.768 Å, c = 21.175 Å, α = 90.13 °, β = 90.09 °, γ = 119.90 °
Na: neighbours 6 to 8 O at 2.29–3.03 Å
Zn: neighbours 5 to 6 O at 1.98–2.27 Å
Ga: neighbours 6 O at 1.84–2.26 Å
P: neighbours 4 O at 1.51–1.57 Å
S: neighbours 4 O at 1.46–1.49 Å
O: neighbours 0 to 1 S at 1.46–1.49 Å, 0 to 1 Ga at 1.84–2.26 Å, 1 to 3 Na at 2.29–3.03 Å, 0 to 1 P at 1.51–1.57 Å, 0 to 1 Zn at 1.98–2.27 Å
Volume 469.8 Å³ per formula unit, formation energy -2.377 eV/atom

### Na3ZnGaP2SO12
Space group Cc (No. 9), 80 atoms in the conventional cell
Cell: a = 14.894 Å, b = 8.773 Å, c = 8.757 Å, β = 125.49 °
Na ×4 at 0.8279 0.9333 0.8911; neighbours 8 O at 2.36–2.89 Å
Na ×4 at 0.1835 0.9305 0.6179; neighbours 7 O at 2.27–2.78 Å
Na ×4 at 0.2623 0.2375 0.5153; neighbours 6 O at 2.28–2.55 Å
Zn ×4 at 0.3979 0.2442 0.3526; neighbours 6 O at 1.97–2.28 Å
Ga ×4 at 0.6011 0.7423 0.6453; neighbours 6 O at 1.88–2.13 Å
P ×4 at 0.0010 0.0476 0.2561; neighbours 4 O at 1.52–1.55 Å
P ×4 at 0.8486 0.6049 0.9631; neighbours 4 O at 1.51–1.57 Å
S ×4 at 0.6450 0.0853 0.5284; neighbours 4 O at 1.43–1.48 Å
O ×4 at 0.4296 0.4504 0.2897; neighbours 1 P at 1.52 Å, 1 Zn at 2.02 Å, 2 Na at 2.39–2.89 Å
O ×4 at 0.5341 0.1243 0.4607; neighbours 1 S at 1.43 Å, 1 Zn at 1.97 Å
O ×4 at 0.3258 0.1414 0.1058; neighbours 1 P at 1.51 Å, 1 Zn at 1.99 Å, 1 Na at 2.27 Å
O ×4 at 0.5769 0.5551 0.7315; neighbours 1 P at 1.55 Å, 1 Ga at 1.93 Å, 2 Na at 2.56–2.78 Å
O ×4 at 0.4577 0.8224 0.5170; neighbours 1 P at 1.54 Å, 1 Ga at 1.88 Å, 1 Na at 2.74 Å
O ×4 at 0.6660 0.8784 0.8864; neighbours 1 S at 1.48 Å, 1 Ga at 2.11 Å, 1 Na at 2.43 Å
O ×4 at 0.9249 0.8547 0.5843; neighbours 1 P at 1.52 Å, 1 Zn at 2.07 Å, 2 Na at 2.36 Å
O ×4 at 0.3388 0.0655 0.4271; neighbours 1 P at 1.52 Å, 1 Zn at 2.08 Å, 2 Na at 2.28–2.33 Å
O ×4 at 0.2223 0.3327 0.2058; neighbours 1 S at 1.48 Å, 1 Zn at 2.28 Å, 3 Na at 2.40–2.55 Å
O ×4 at 0.0835 0.1440 0.4307; neighbours 1 P at 1.54 Å, 1 Ga at 1.94 Å, 2 Na at 2.36–2.45 Å
O ×4 at 0.6646 0.9199 0.5677; neighbours 1 S at 1.48 Å, 1 Ga at 2.13 Å, 2 Na at 2.38–2.44 Å
O ×4 at 0.7583 0.6853 0.7734; neighbours 1 P at 1.57 Å, 1 Ga at 1.98 Å, 3 Na at 2.34–2.52 Å
Volume 232.9 Å³ per formula unit, formation energy -2.263 eV/atom

### Na3Zn2Ga2PS5O24
Space group P1 (No. 1), 111 atoms in the conventional cell
Cell: a = 8.450 Å, b = 8.484 Å, c = 21.547 Å, α = 90.43 °, β = 90.33 °, γ = 119.82 °
Na: neighbours 6 to 9 O at 2.22–3.04 Å
Zn: neighbours 6 O at 1.93–2.33 Å
Ga: neighbours 6 O at 1.83–2.08 Å
P: neighbours 4 O at 1.50–1.56 Å
S: neighbours 4 O at 1.44–1.49 Å
O: neighbours 0 to 1 S at 1.44–1.49 Å, 0 to 1 Ga at 1.83–2.08 Å, 0 to 2 Na at 2.22–3.04 Å, 0 to 1 P at 1.50–1.56 Å, 0 to 1 Zn at 1.93–2.33 Å
Volume 446.7 Å³ per formula unit, formation energy -1.932 eV/atom

### Na3Ga2Zr2P5SO24
Space group P1 (No. 1), 111 atoms in the conventional cell
Cell: a = 8.640 Å, b = 8.645 Å, c = 21.917 Å, α = 89.88 °, β = 89.98 °, γ = 60.17 °
Na: neighbours 6 to 8 O at 2.32–2.77 Å
Zr: neighbours 6 O at 1.97–2.19 Å
Ga: neighbours 6 O at 1.86–2.08 Å
P: neighbours 4 O at 1.50–1.56 Å
S: neighbours 4 O at 1.45–1.48 Å
O: neighbours 0 to 1 S at 1.45–1.48 Å, 0 to 1 Zr at 1.97–2.19 Å, 0 to 1 P at 1.50–1.56 Å, 0 to 2 Na at 2.32–2.77 Å, 0 to 1 Ga at 1.86–2.08 Å
Volume 473.3 Å³ per formula unit, formation energy -2.647 eV/atom

### Na4ScGaSiP2O12
Space group P1 (No. 1), 126 atoms in the conventional cell
Cell: a = 8.899 Å, b = 8.906 Å, c = 21.398 Å, α = 89.81 °, β = 89.94 °, γ = 60.07 °
Na: neighbours 6 to 8 O at 2.33–3.05 Å
Sc: neighbours 6 O at 1.96–2.22 Å
Ga: neighbours 6 O at 1.85–2.14 Å
Si: neighbours 4 O at 1.61–1.65 Å
P: neighbours 4 O at 1.52–1.54 Å
O: neighbours 0 to 1 P at 1.52–1.54 Å, 0 to 1 Ga at 1.85–2.14 Å, 1 to 3 Na at 2.33–3.05 Å, 0 to 1 Si at 1.61–1.65 Å, 0 to 1 Sc at 1.96–2.22 Å
Volume 244.9 Å³ per formula unit, formation energy -2.773 eV/atom

### Na7Ga4SiP5O24
Space group P1 (No. 1), 123 atoms in the conventional cell
Cell: a = 8.670 Å, b = 8.671 Å, c = 21.234 Å, α = 89.88 °, β = 89.59 °, γ = 60.02 °
Na: neighbours 6 to 8 O at 2.30–2.93 Å
Ga: neighbours 6 O at 1.86–2.09 Å
Si: neighbours 4 O at 1.61–1.63 Å
P: neighbours 4 O at 1.51–1.56 Å
O: neighbours 0 to 1 P at 1.51–1.56 Å, 1 Ga at 1.86–2.09 Å, 1 to 3 Na at 2.30–2.93 Å, 0 to 1 Si at 1.61–1.63 Å
Volume 460.9 Å³ per formula unit, formation energy -2.528 eV/atom

* * *

## Crystal structure (±0.7 kcal/mol per atom)

Na5Ga2Ta2Si3P3O24
Space group P1 (No. 1), 117 atoms in the conventional cell
Cell: a = 8.734 Å, b = 8.740 Å, c = 21.772 Å, α = 89.42 °, β = 89.46 °, γ = 60.25 °
Na: neighbours 6 to 8 O at 2.26–3.05 Å
Ta: neighbours 6 O at 1.87–2.09 Å
Ga: neighbours 6 O at 1.83–2.21 Å
Si: neighbours 4 O at 1.56–1.68 Å
P: neighbours 4 O at 1.49–1.58 Å
O: neighbours 0 to 1 P at 1.49–1.58 Å, 0 to 1 Ga at 1.83–2.21 Å, 0 to 3 Na at 2.26–3.05 Å, 0 to 1 Si at 1.56–1.68 Å, 0 to 1 Ta at 1.87–2.09 Å
Volume 481.0 Å³ per formula unit, formation energy -2439 kcal/mol